Relaxed crystal structures (computed, ±0.05 eV per atom)

### Li3Mn2C2P2O14
Space group P1 (No. 1), 46 atoms in the conventional cell
Cell: a = 7.658 Å, b = 8.221 Å, c = 8.388 Å, α = 88.09 °, β = 82.76 °, γ = 76.05 °
Li ×1; neighbours 4 O at 1.86–2.14 Å
Li ×1; neighbours 4 O at 1.90–2.11 Å
Li ×1; neighbours 4 O at 1.91–2.11 Å
Li ×1; neighbours 4 O at 1.90–2.01 Å
Li ×1; neighbours 5 O at 1.87–2.45 Å
Li ×1; neighbours 4 O at 1.92–2.16 Å
Mn ×1; neighbours 6 O at 1.87–1.92 Å, 1 C at 2.35 Å
Mn ×1; neighbours 6 O at 1.87–2.13 Å
Mn ×1; neighbours 6 O at 1.91–2.15 Å, 1 C at 2.34 Å
Mn ×1; neighbours 6 O at 1.85–1.91 Å, 1 C at 2.36 Å
P ×1; neighbours 4 O at 1.51–1.56 Å
P ×1; neighbours 4 O at 1.51–1.55 Å
P ×1; neighbours 4 O at 1.51–1.56 Å
P ×1; neighbours 4 O at 1.51–1.56 Å
C ×1; neighbours 3 O at 1.24–1.33 Å
C ×1; neighbours 3 O at 1.21–1.33 Å, 1 Mn at 2.35 Å
C ×1; neighbours 3 O at 1.21–1.33 Å, 1 Mn at 2.36 Å
C ×1; neighbours 3 O at 1.24–1.31 Å, 1 Mn at 2.34 Å
O ×1; neighbours 1 C at 1.29 Å, 1 Mn at 1.99 Å, 1 Li at 2.11 Å
O ×1; neighbours 1 C at 1.32 Å, 1 Mn at 1.91 Å
O ×1; neighbours 1 C at 1.21 Å, 1 Li at 1.86 Å
O ×1; neighbours 1 C at 1.33 Å, 1 Mn at 1.96 Å, 2 Li at 2.11 Å
O ×1; neighbours 1 C at 1.24 Å, 2 Li at 1.91 Å
O ×1; neighbours 1 C at 1.33 Å, 1 Mn at 1.90 Å, 1 Li at 1.96 Å
O ×1; neighbours 1 P at 1.51 Å, 1 Li at 1.90 Å, 1 Mn at 2.13 Å
O ×1; neighbours 1 P at 1.51 Å, 1 Li at 1.97 Å, 1 Mn at 2.09 Å
O ×1; neighbours 1 P at 1.54 Å, 1 Mn at 1.87 Å
O ×1; neighbours 1 P at 1.55 Å, 1 Mn at 1.92 Å, 1 Li at 2.00 Å
O ×1; neighbours 1 P at 1.56 Å, 1 Mn at 1.91 Å, 1 Li at 2.14 Å
O ×1; neighbours 1 P at 1.52 Å, 1 Mn at 1.87 Å
O ×1; neighbours 1 P at 1.56 Å, 1 Mn at 1.92 Å, 1 Li at 1.97 Å
O ×1; neighbours 1 P at 1.53 Å, 1 Mn at 1.91 Å
O ×1; neighbours 1 P at 1.54 Å, 1 Mn at 2.00 Å, 1 Li at 2.16 Å
O ×1; neighbours 1 P at 1.53 Å, 1 Mn at 1.95 Å, 1 Li at 2.03 Å
O ×1; neighbours 1 P at 1.55 Å, 1 Mn at 1.91 Å, 1 Li at 2.01 Å
O ×1; neighbours 1 P at 1.56 Å, 1 Mn at 1.90 Å, 1 Li at 2.15 Å
O ×1; neighbours 1 P at 1.53 Å, 1 Mn at 1.85 Å
O ×1; neighbours 1 P at 1.54 Å, 1 Mn at 1.88 Å, 1 Li at 2.45 Å
O ×1; neighbours 1 P at 1.51 Å, 1 Li at 1.92 Å, 1 Mn at 2.11 Å
O ×1; neighbours 1 P at 1.51 Å, 1 Mn at 2.15 Å, 1 Li at 2.15 Å
O ×1; neighbours 1 C at 1.33 Å, 1 Mn at 1.91 Å, 1 Li at 1.98 Å
O ×1; neighbours 1 C at 1.24 Å, 2 Li at 1.94 Å
O ×1; neighbours 1 C at 1.31 Å, 1 Li at 1.90 Å, 1 Mn at 1.95 Å
O ×1; neighbours 1 C at 1.21 Å, 1 Li at 1.87 Å
O ×1; neighbours 1 C at 1.30 Å, 1 Mn at 1.93 Å
O ×1; neighbours 1 C at 1.31 Å, 1 Mn at 1.91 Å, 1 Li at 2.01 Å
Volume 254.2 Å³ per formula unit, formation energy −49.02 eV per formula unit

---

### Li9Co2AlO8
Space group Pnma (No. 62), 80 atoms in the conventional cell
Cell: a = 15.690 Å, b = 6.328 Å, c = 7.413 Å
Li ×8; neighbours 4 O at 1.86–1.99 Å
Li ×4; neighbours 5 O at 1.89–2.39 Å
Li ×8; neighbours 4 O at 1.88–2.13 Å
Li ×4; neighbours 3 O at 1.80–1.89 Å
Li ×4; neighbours 4 O at 1.91–2.10 Å
Li ×8; neighbours 4 O at 1.98–2.03 Å
Al ×4; neighbours 4 O at 1.77–1.82 Å
Co ×4; neighbours 4 O at 1.97–2.02 Å
Co ×4; neighbours 4 O at 1.93–1.99 Å
O ×8; neighbours 1 Al at 1.78 Å, 4 Li at 1.96–2.39 Å, 1 Co at 1.99 Å
O ×4; neighbours 1 Al at 1.82 Å, 3 Li at 1.88–2.08 Å, 1 Co at 1.97 Å
O ×4; neighbours 6 Li at 1.89–1.99 Å, 1 Co at 2.02 Å
O ×4; neighbours 5 Li at 1.80–2.00 Å, 1 Co at 1.93 Å
O ×4; neighbours 1 Al at 1.77 Å, 2 Li at 1.88 Å, 1 Co at 1.98 Å
O ×8; neighbours 6 Li at 1.89–2.13 Å, 1 Co at 1.99 Å
Volume 184.0 Å³ per formula unit, formation energy −41.24 eV per formula unit

---

### Mg15B
Space group P-6m2 (No. 187), 16 atoms in the conventional cell
Cell: a = 6.264 Å, c = 10.017 Å
Mg ×1; neighbours 12 Mg at 3.13–3.19 Å
Mg ×3; neighbours 10 Mg at 2.99–3.21 Å
Mg ×3; neighbours 12 Mg at 3.08–3.23 Å
Mg ×6; neighbours 11 Mg at 2.99–3.24 Å
Mg ×2; neighbours 12 Mg at 3.08–3.14 Å
B ×1
Volume 340.4 Å³ per formula unit, formation energy 2.82 eV per formula unit

---

### Sm2O3
Space group P-4m2 (No. 115), 5 atoms in the conventional cell
Cell: a = 3.830 Å, c = 5.599 Å
Sm ×2; neighbours 6 O at 2.27–2.48 Å
O ×1; neighbours 4 Sm at 2.27 Å
O ×1; neighbours 4 Sm at 2.27 Å
O ×1; neighbours 4 Sm at 2.48 Å
Volume 82.1 Å³ per formula unit, formation energy −17.79 eV per formula unit
Same arrangement of atoms: Pu2O3

---

### In5Bi3
Space group I4/mcm (No. 140), 32 atoms in the conventional cell
Cell: a = 8.412 Å, c = 12.704 Å
In ×4; neighbours 6 Bi at 3.18 Å
In ×16; neighbours 5 Bi at 3.16–3.40 Å, 4 In at 3.25–3.46 Å
Bi ×4; neighbours 10 In at 3.18–3.40 Å
Bi ×8; neighbours 8 In at 3.16–3.29 Å
Volume 224.7 Å³ per formula unit, formation energy −0.04 eV per formula unit
Same arrangement of atoms: In5Sb3

---

### CdC2N4S2I2
Space group P1 (No. 1), 44 atoms in the conventional cell
Cell: a = 5.965 Å, b = 12.002 Å, c = 15.469 Å, α = 78.51 °, β = 89.75 °, γ = 89.65 °
Cd ×1; neighbours 2 N at 2.15–2.19 Å, 2 I at 2.78 Å
Cd ×1; neighbours 2 N at 2.17–2.24 Å, 2 I at 2.78–2.80 Å
Cd ×1; neighbours 2 N at 2.17–2.24 Å, 2 I at 2.78–2.80 Å
Cd ×1; neighbours 2 N at 2.15–2.19 Å, 2 I at 2.78 Å
C ×1; neighbours 2 N at 1.19–1.27 Å
C ×1; neighbours 2 N at 1.21–1.25 Å
C ×1; neighbours 2 N at 1.21–1.25 Å
C ×1; neighbours 2 N at 1.19–1.27 Å
C ×1; neighbours 2 N at 1.17–1.30 Å
C ×1; neighbours 2 N at 1.17–1.29 Å
C ×1; neighbours 2 N at 1.17–1.29 Å
C ×1; neighbours 2 N at 1.17–1.30 Å
S ×1; neighbours 1 N at 1.69 Å, 1 S at 1.98 Å
S ×1; neighbours 2 S at 1.98–2.22 Å
S ×1; neighbours 2 S at 1.97–2.23 Å
S ×1; neighbours 1 N at 1.69 Å, 1 S at 1.97 Å
S ×1; neighbours 1 N at 1.59 Å, 1 S at 2.22 Å, 1 I at 2.47 Å
S ×1; neighbours 1 N at 1.59 Å, 1 I at 2.40 Å
S ×1; neighbours 1 N at 1.59 Å, 1 I at 2.41 Å
S ×1; neighbours 1 N at 1.59 Å, 1 S at 2.23 Å, 1 I at 2.47 Å
I ×1; neighbours 1 S at 2.47 Å
I ×1; neighbours 1 S at 2.40 Å
I ×1; neighbours 1 S at 2.41 Å
I ×1; neighbours 1 S at 2.47 Å
I ×1; neighbours 2 Cd at 2.78–2.80 Å
I ×1; neighbours 2 Cd at 2.78 Å
I ×1; neighbours 2 Cd at 2.78 Å
I ×1; neighbours 2 Cd at 2.79–2.80 Å
N ×1; neighbours 1 C at 1.19 Å, 1 Cd at 2.15 Å
N ×1; neighbours 1 C at 1.25 Å, 1 Cd at 2.17 Å
N ×1; neighbours 1 C at 1.25 Å, 1 Cd at 2.17 Å
N ×1; neighbours 1 C at 1.19 Å, 1 Cd at 2.15 Å
N ×1; neighbours 1 C at 1.27 Å, 1 S at 1.69 Å
N ×1; neighbours 1 C at 1.21 Å
N ×1; neighbours 1 C at 1.21 Å
N ×1; neighbours 1 C at 1.27 Å, 1 S at 1.69 Å
N ×1; neighbours 1 C at 1.17 Å, 1 Cd at 2.19 Å
N ×1; neighbours 1 C at 1.17 Å, 1 Cd at 2.24 Å
N ×1; neighbours 1 C at 1.17 Å, 1 Cd at 2.24 Å
N ×1; neighbours 1 C at 1.17 Å, 1 Cd at 2.19 Å
N ×1; neighbours 1 C at 1.30 Å, 1 S at 1.59 Å
N ×1; neighbours 1 C at 1.29 Å, 1 S at 1.59 Å
N ×1; neighbours 1 C at 1.29 Å, 1 S at 1.59 Å
N ×1; neighbours 1 C at 1.30 Å, 1 S at 1.59 Å
Volume 271.3 Å³ per formula unit, formation energy 4.72 eV per formula unit

---

### SnP2Cl10O2
Space group Pnnm (No. 58), 60 atoms in the conventional cell
Cell: a = 13.986 Å, b = 14.181 Å, c = 7.846 Å
Sn ×4; neighbours 2 O at 2.23 Å, 4 Cl at 2.34–2.37 Å
P ×4; neighbours 1 O at 1.48 Å, 3 Cl at 1.96 Å
P ×4; neighbours 1 O at 1.47 Å, 3 Cl at 1.96 Å
Cl ×8; neighbours 1 P at 1.96 Å
Cl ×4; neighbours 1 P at 1.96 Å
Cl ×8; neighbours 1 Sn at 2.34 Å
Cl ×4; neighbours 1 Sn at 2.37 Å
Cl ×8; neighbours 1 P at 1.96 Å
Cl ×4; neighbours 1 Sn at 2.35 Å
Cl ×4; neighbours 1 P at 1.96 Å
O ×4; neighbours 1 P at 1.48 Å, 1 Sn at 2.24 Å
O ×4; neighbours 1 P at 1.47 Å, 1 Sn at 2.23 Å
Volume 389.0 Å³ per formula unit, formation energy −18.61 eV per formula unit

---

### Dy2C3
Space group I-43d (No. 220), 40 atoms in the conventional cell
Cell: a = 8.152 Å
Dy ×16; neighbours 9 C at 2.49–2.80 Å, 11 Dy at 3.35–3.72 Å
C ×24; neighbours 1 C at 1.34 Å, 6 Dy at 2.49–2.80 Å
Volume 67.7 Å³ per formula unit, formation energy −1.95 eV per formula unit
Same arrangement of atoms: Pr2C3, Y2C3, Tm2C3, Np2C3

Relaxed crystal structures (±1.2 kcal/mol per atom)

TlNd2Mo4O16
Space group C2/c (No. 15), 92 atoms in the conventional cell
Cell: a = 5.305 Å, b = 12.478 Å, c = 18.971 Å, β = 91.01 °
Nd ×8; neighbours 8 O at 2.37–2.46 Å
Tl ×4; neighbours 10 O at 2.42–3.04 Å
Mo ×8; neighbours 5 O at 1.69–2.71 Å
Mo ×8; neighbours 5 O at 1.73–2.72 Å
O ×8; neighbours 2 Mo at 1.76–2.72 Å, 1 Tl at 2.42 Å
O ×8; neighbours 1 Mo at 1.77 Å, 1 Nd at 2.40 Å, 1 Tl at 3.04 Å
O ×8; neighbours 1 Mo at 1.80 Å, 1 Nd at 2.37 Å, 1 Tl at 2.77 Å
O ×8; neighbours 1 Mo at 1.84 Å, 2 Nd at 2.41–2.45 Å
O ×8; neighbours 1 Mo at 1.83 Å, 2 Nd at 2.44–2.46 Å
O ×8; neighbours 1 Mo at 1.83 Å, 2 Nd at 2.43–2.46 Å
O ×8; neighbours 2 Mo at 1.73–2.71 Å, 1 Tl at 2.74 Å
O ×8; neighbours 1 Mo at 1.69 Å, 1 Tl at 3.03 Å
Volume 313.9 Å³ per formula unit, formation energy -1228 kcal/mol

Mg149Pt
Space group P-6m2 (No. 187), 150 atoms in the conventional cell
Cell: a = 15.843 Å, c = 15.527 Å
Mg ×6; neighbours 12 Mg at 3.15–3.30 Å
Mg ×6; neighbours 11 Mg at 2.96–3.30 Å, 1 Pt at 3.01 Å
Mg ×3; neighbours 12 Mg at 3.14–3.20 Å
Mg ×3; neighbours 12 Mg at 3.16–3.20 Å
Mg ×3; neighbours 12 Mg at 3.14–3.23 Å
Mg ×3; neighbours 12 Mg at 3.16–3.22 Å
Mg ×6; neighbours 1 Pt at 3.00 Å, 11 Mg at 3.01–3.28 Å
Mg ×12; neighbours 12 Mg at 3.14–3.22 Å
Mg ×6; neighbours 12 Mg at 3.16–3.21 Å
Mg ×6; neighbours 12 Mg at 3.16–3.19 Å
Mg ×12; neighbours 12 Mg at 3.15–3.18 Å
Mg ×2; neighbours 12 Mg at 3.16 Å
Mg ×6; neighbours 12 Mg at 3.14–3.20 Å
Mg ×2; neighbours 12 Mg at 3.15–3.20 Å
Mg ×12; neighbours 12 Mg at 3.14–3.28 Å
Mg ×12; neighbours 12 Mg at 3.16–3.19 Å
Mg ×6; neighbours 12 Mg at 3.16–3.19 Å
Mg ×6; neighbours 12 Mg at 3.17 Å
Mg ×6; neighbours 12 Mg at 3.17 Å
Mg ×6; neighbours 12 Mg at 3.14–3.18 Å
Mg ×3; neighbours 12 Mg at 3.16–3.20 Å
Mg ×3; neighbours 12 Mg at 3.16–3.19 Å
Mg ×6; neighbours 12 Mg at 3.17 Å
Mg ×6; neighbours 12 Mg at 3.16–3.19 Å
Mg ×1; neighbours 12 Mg at 3.17 Å
Mg ×3; neighbours 12 Mg at 3.17 Å
Mg ×3; neighbours 12 Mg at 3.17 Å
Pt ×1; neighbours 12 Mg at 3.00 Å
Volume 3375.2 Å³ per formula unit, formation energy -31 kcal/mol

NbPS
Space group Immm (No. 71), 12 atoms in the conventional cell
Cell: a = 3.432 Å, b = 4.702 Å, c = 11.860 Å
Nb ×4; neighbours 4 S at 2.57 Å, 4 P at 2.58 Å
P ×4; neighbours 2 P at 2.20–2.50 Å, 4 Nb at 2.58 Å
S ×4; neighbours 4 Nb at 2.57 Å
Volume 47.9 Å³ per formula unit, formation energy -67 kcal/mol

Hf9Mo4Ge
Space group P6_3/mmc (No. 194), 28 atoms in the conventional cell
Cell: a = 8.644 Å, c = 8.648 Å
Hf ×6; neighbours 2 Mo at 2.91 Å, 1 Ge at 3.08 Å, 10 Hf at 3.23–3.30 Å
Hf ×12; neighbours 1 Ge at 2.71 Å, 4 Mo at 2.87–3.11 Å, 9 Hf at 3.05–3.55 Å
Ge ×2; neighbours 9 Hf at 2.71–3.08 Å
Mo ×2; neighbours 6 Mo at 2.71 Å, 6 Hf at 2.97 Å
Mo ×6; neighbours 4 Mo at 2.71–2.84 Å, 8 Hf at 2.87–3.11 Å
Volume 279.8 Å³ per formula unit, formation energy -74 kcal/mol

KYC8O8
Space group P4/mcc (No. 124), 36 atoms in the conventional cell
Cell: a = 6.119 Å, c = 11.601 Å
K ×2; neighbours 8 O at 2.81 Å
Y ×2; neighbours 8 O at 2.35 Å
C ×16; neighbours 1 O at 1.25 Å, 2 C at 1.46 Å
O ×16; neighbours 1 C at 1.25 Å, 1 Y at 2.35 Å, 1 K at 2.81 Å
Volume 217.2 Å³ per formula unit, formation energy -510 kcal/mol

BaLa2Br8
Space group P-1 (No. 2), 22 atoms in the conventional cell
Cell: a = 6.814 Å, b = 7.320 Å, c = 15.297 Å, α = 82.37 °, β = 89.86 °, γ = 89.98 °
Ba ×2; neighbours 8 Br at 3.16–3.46 Å
La ×2; neighbours 7 Br at 2.82–3.19 Å
La ×2; neighbours 7 Br at 2.82–3.19 Å
Br ×2; neighbours 1 La at 2.82 Å, 1 Ba at 3.17 Å
Br ×2; neighbours 2 La at 3.00–3.15 Å, 1 Ba at 3.21 Å
Br ×2; neighbours 2 La at 3.03–3.19 Å, 1 Ba at 3.31 Å
Br ×2; neighbours 2 La at 2.99–3.03 Å, 1 Ba at 3.45 Å
Br ×2; neighbours 2 La at 2.98–3.03 Å, 1 Ba at 3.46 Å
Br ×2; neighbours 2 La at 3.03–3.19 Å, 1 Ba at 3.31 Å
Br ×2; neighbours 2 La at 3.00–3.14 Å, 1 Ba at 3.22 Å
Br ×2; neighbours 1 La at 2.82 Å, 1 Ba at 3.16 Å
Volume 378.1 Å³ per formula unit, formation energy -578 kcal/mol

CaO
Space group P1 (No. 1), 100 atoms in the conventional cell
Cell: a = 10.877 Å, b = 11.836 Å, c = 12.255 Å, α = 80.56 °, β = 81.83 °, γ = 87.89 °
Ca: neighbours 4 to 6 O at 2.13–3.15 Å
O: neighbours 4 to 6 Ca at 2.13–3.15 Å
Volume 30.8 Å³ per formula unit, formation energy -136 kcal/mol

Yb2HgBi
Space group Fm-3m (No. 225), 16 atoms in the conventional cell
Cell: a = 7.658 Å
Yb ×8; neighbours 4 Bi at 3.32 Å, 4 Hg at 3.32 Å, 6 Yb at 3.83 Å
Hg ×4; neighbours 8 Yb at 3.32 Å
Bi ×4; neighbours 8 Yb at 3.32 Å
Volume 112.3 Å³ per formula unit, formation energy -70 kcal/mol